## Crystal structures (computed, ±0.03 eV/atom)

### Li4Co2MnO7
Space group Cm (No. 8), 56 atoms in the conventional cell
Cell: a = 19.243 Å, b = 2.849 Å, c = 9.595 Å, β = 115.48 °
Li ×2 at 0.4179 0.5000 0.2261; neighbours 6 O at 1.93–2.38 Å
Li ×2 at 0.2111 0.0000 0.3425; neighbours 6 O at 1.92–2.35 Å
Li ×2 at 0.4900 0.0000 0.5052; neighbours 6 O at 1.88–2.34 Å
Li ×2 at 0.2894 0.5000 0.6420; neighbours 6 O at 2.01–2.26 Å
Li ×2 at 0.0737 0.0000 0.7835; neighbours 6 O at 1.92–2.22 Å
Li ×2 at 0.3576 0.0000 0.9368; neighbours 6 O at 1.94–2.34 Å
Li ×2 at 0.1543 0.5000 0.0671; neighbours 6 O at 1.96–2.34 Å
Li ×2 at 0.2867 0.0000 0.1462; neighbours 6 O at 2.06–2.16 Å
Mn ×2 at 0.0008 0.0000 0.0016; neighbours 6 O at 1.88–1.92 Å
Mn ×2 at 0.1394 0.0000 0.5657; neighbours 6 O at 1.84–1.94 Å
Co ×2 at 0.0691 0.5000 0.2824; neighbours 6 O at 1.91–1.93 Å
Co ×2 at 0.3449 0.5000 0.4088; neighbours 6 O at 1.78–2.35 Å
Co ×2 at 0.4309 0.0000 0.7205; neighbours 6 O at 1.87–1.97 Å
Co ×2 at 0.2246 0.5000 0.8805; neighbours 6 O at 1.76–2.40 Å
O ×2 at 0.4724 0.0000 0.1013; neighbours 2 Mn at 1.92 Å, 1 Co at 1.92 Å, 3 Li at 2.09–2.38 Å
O ×2 at 0.2491 0.5000 0.2593; neighbours 1 Co at 1.78 Å, 5 Li at 1.92–2.10 Å
O ×2 at 0.0423 0.0000 0.3819; neighbours 2 Co at 1.91 Å, 1 Mn at 1.94 Å, 3 Li at 2.21–2.34 Å
O ×2 at 0.3330 0.0000 0.5549; neighbours 3 Co at 1.87–2.08 Å, 3 Li at 2.01–2.35 Å
O ×2 at 0.1053 0.5000 0.6512; neighbours 2 Mn at 1.90 Å, 3 Li at 2.05–2.16 Å, 1 Co at 2.40 Å
O ×2 at 0.4042 0.5000 0.8292; neighbours 1 Mn at 1.88 Å, 2 Co at 1.96 Å, 3 Li at 2.17 Å
O ×2 at 0.1757 0.0000 0.9488; neighbours 4 Li at 1.92–2.16 Å, 2 Co at 1.97 Å
O ×2 at 0.3931 0.0000 0.3332; neighbours 4 Li at 1.88–2.06 Å, 2 Co at 2.00 Å
O ×2 at 0.1661 0.5000 0.4600; neighbours 1 Co at 1.91 Å, 2 Mn at 1.94 Å, 3 Li at 2.21–2.26 Å
O ×2 at 0.4627 0.5000 0.6311; neighbours 3 Co at 1.90–2.35 Å, 3 Li at 2.00–2.08 Å
O ×2 at 0.2354 0.0000 0.7291; neighbours 1 Mn at 1.84 Å, 2 Co at 2.11 Å, 3 Li at 2.13–2.34 Å
O ×2 at 0.0303 0.5000 0.9058; neighbours 2 Mn at 1.91 Å, 1 Co at 1.97 Å, 3 Li at 2.22 Å
O ×2 at 0.3203 0.5000 0.0246; neighbours 1 Co at 1.76 Å, 5 Li at 1.94–2.11 Å
O ×2 at 0.0965 0.0000 0.1806; neighbours 1 Mn at 1.90 Å, 2 Co at 1.93 Å, 3 Li at 2.08–2.34 Å
Volume 118.7 Å³ per formula unit, formation energy -1.844 eV/atom

---

### NaZrSnP3O12
Space group P3 (No. 143), 108 atoms in the conventional cell
Cell: a = 8.712 Å, c = 22.339 Å
Na ×1 at 0.6667 0.3333 0.4991; neighbours 6 O at 2.46–2.51 Å
Na ×1 at 0.6667 0.3333 0.9990; neighbours 6 O at 2.43–2.50 Å
Na ×1 at 0.3333 0.6667 0.8352; neighbours 6 O at 2.45–2.47 Å
Na ×1 at 0.3333 0.6667 0.3312; neighbours 6 O at 2.43–2.50 Å
Na ×1 at 0.0000 0.0000 0.1642; neighbours 6 O at 2.44–2.52 Å
Na ×1 at 0.0000 0.0000 0.6685; neighbours 6 O at 2.49 Å
Zr ×1 at 0.6667 0.3333 0.6472; neighbours 6 O at 2.04–2.08 Å
Zr ×1 at 0.6667 0.3333 0.1417; neighbours 6 O at 2.03–2.08 Å
Zr ×1 at 0.3333 0.6667 0.6912; neighbours 6 O at 2.03–2.09 Å
Zr ×1 at 0.3333 0.6667 0.4770; neighbours 6 O at 2.03–2.09 Å
Zr ×1 at 0.0000 0.0000 0.5205; neighbours 6 O at 2.04–2.09 Å
Zr ×1 at 0.0000 0.0000 0.3088; neighbours 6 O at 2.03–2.08 Å
Sn ×1 at 0.6667 0.3333 0.3521; neighbours 6 O at 2.01–2.03 Å
Sn ×1 at 0.6667 0.3333 0.8570; neighbours 6 O at 2.00–2.03 Å
Sn ×1 at 0.3333 0.6667 0.1860; neighbours 6 O at 2.00–2.03 Å
Sn ×1 at 0.3333 0.6667 0.9774; neighbours 6 O at 1.99–2.03 Å
Sn ×1 at 0.0000 0.0000 0.0203; neighbours 6 O at 2.00–2.03 Å
Sn ×1 at 0.0000 0.0000 0.8147; neighbours 6 O at 2.00–2.03 Å
P ×3 at 0.9625 0.3417 0.2486; neighbours 4 O at 1.52 Å
P ×3 at 0.9568 0.6281 0.7546; neighbours 4 O at 1.52 Å
P ×3 at 0.6256 0.6671 0.5841; neighbours 4 O at 1.52 Å
P ×3 at 0.6262 0.9523 0.0812; neighbours 4 O at 1.52 Å
P ×3 at 0.2931 0.0003 0.9175; neighbours 4 O at 1.52 Å
P ×3 at 0.2982 0.2917 0.4143; neighbours 4 O at 1.52 Å
O ×3 at 0.8749 0.3589 0.3054; neighbours 1 P at 1.53 Å, 1 Sn at 2.01 Å
O ×3 at 0.8706 0.5219 0.8111; neighbours 1 P at 1.52 Å, 1 Sn at 2.00 Å
O ×3 at 0.4662 0.3176 0.6987; neighbours 1 P at 1.52 Å, 1 Zr at 2.04 Å
O ×3 at 0.4722 0.1433 0.1929; neighbours 1 P at 1.52 Å, 1 Zr at 2.03 Å
O ×3 at 0.5322 0.6783 0.6403; neighbours 1 P at 1.53 Å, 1 Zr at 2.03 Å
O ×3 at 0.5378 0.8476 0.1378; neighbours 1 P at 1.52 Å, 1 Sn at 2.00 Å
O ×3 at 0.1343 0.6554 0.0247; neighbours 1 P at 1.52 Å, 1 Sn at 1.99 Å
O ×3 at 0.1345 0.4793 0.5280; neighbours 1 P at 1.52 Å, 1 Zr at 2.03 Å
O ×3 at 0.2048 0.0182 0.9738; neighbours 1 P at 1.52 Å, 1 Sn at 2.00 Å
O ×3 at 0.2043 0.1865 0.4705; neighbours 1 P at 1.53 Å, 1 Zr at 2.04 Å
O ×3 at 0.8004 0.9912 0.3586; neighbours 1 P at 1.52 Å, 1 Zr at 2.03 Å
O ×3 at 0.7950 0.8140 0.8613; neighbours 1 P at 1.52 Å, 1 Sn at 2.00 Å
O ×3 at 0.6954 0.1750 0.4125; neighbours 1 P at 1.53 Å, 1 Sn at 2.03 Å, 1 Na at 2.46 Å
O ×3 at 0.6890 0.5226 0.9154; neighbours 1 P at 1.53 Å, 1 Sn at 2.03 Å, 1 Na at 2.43 Å
O ×3 at 0.6440 0.5022 0.5865; neighbours 1 P at 1.52 Å, 1 Zr at 2.08 Å, 1 Na at 2.51 Å
O ×3 at 0.6484 0.1377 0.0839; neighbours 1 P at 1.53 Å, 1 Zr at 2.08 Å, 1 Na at 2.50 Å
O ×3 at 0.3469 0.4898 0.7512; neighbours 1 P at 1.53 Å, 1 Zr at 2.09 Å, 1 Na at 2.47 Å
O ×3 at 0.3600 0.8533 0.2461; neighbours 1 P at 1.53 Å, 1 Sn at 2.03 Å, 1 Na at 2.43 Å
O ×3 at 0.3134 0.8354 0.9194; neighbours 1 P at 1.53 Å, 1 Sn at 2.03 Å, 1 Na at 2.45 Å
O ×3 at 0.3203 0.4767 0.4171; neighbours 1 P at 1.53 Å, 1 Zr at 2.09 Å, 1 Na at 2.50 Å
O ×3 at 0.0311 0.8407 0.0794; neighbours 1 P at 1.53 Å, 1 Sn at 2.03 Å, 1 Na at 2.44 Å
O ×3 at 0.0239 0.1915 0.5818; neighbours 1 P at 1.52 Å, 1 Zr at 2.09 Å, 1 Na at 2.50 Å
O ×3 at 0.9804 0.1760 0.2506; neighbours 1 P at 1.53 Å, 1 Zr at 2.08 Å, 1 Na at 2.52 Å
O ×3 at 0.9686 0.8094 0.7558; neighbours 1 P at 1.53 Å, 1 Sn at 2.03 Å, 1 Na at 2.49 Å
Volume 244.7 Å³ per formula unit, formation energy -2.718 eV/atom
Same arrangement of atoms: NaHfZrP3O12, NaZrTiP3O12, NaHfSnP3O12, NaSnGeP3O12

* * *

## Crystal structures (±1.2 kcal/mol per atom)

### CuPrO2
Space group R-3m (No. 166), 12 atoms in the conventional cell
Cell: a = 3.738 Å, c = 16.965 Å
Pr ×3 at 0.3333 0.6667 0.1667; neighbours 6 O at 2.38 Å
Cu ×3 at 0.0000 0.0000 0.0000; neighbours 2 O at 1.81 Å
O ×6 at 0.6667 0.3333 0.2265; neighbours 1 Cu at 1.81 Å, 3 Pr at 2.38 Å
Volume 68.4 Å³ per formula unit, formation energy -237 kcal/mol
Same arrangement of atoms: CuYO2

### Li3Sn2P3O12
Space group P1 (No. 1), 80 atoms in the conventional cell
Cell: a = 8.967 Å, b = 9.158 Å, c = 12.035 Å, α = 91.14 °, β = 90.17 °, γ = 92.61 °
Li: neighbours 3 to 5 O at 1.87–2.43 Å
Sn: neighbours 4 to 6 O at 1.98–2.87 Å
P: neighbours 4 O at 1.48–1.60 Å
O: neighbours 1 P at 1.48–1.60 Å, 0 to 2 Li at 1.87–2.43 Å, 0 to 1 Sn at 1.98–2.87 Å
Volume 246.8 Å³ per formula unit, formation energy -1086 kcal/mol

### TmHO2
Space group P2_1/c (No. 14), 16 atoms in the conventional cell
Cell: a = 5.890 Å, b = 5.418 Å, c = 5.885 Å, β = 108.28 °
Tm ×4 at 0.7684 0.4859 0.2521; neighbours 6 O at 2.17–2.36 Å
H ×4 at 0.7127 0.9685 0.2688; neighbours 1 O at 0.99 Å
O ×4 at 0.8683 0.1407 0.1227; neighbours 3 Tm at 2.17–2.20 Å
O ×4 at 0.6300 0.8637 0.3570; neighbours 1 H at 0.99 Å, 3 Tm at 2.33–2.36 Å
Volume 44.6 Å³ per formula unit, formation energy -267 kcal/mol

### Mg14CoAl
Space group Amm2 (No. 38), 32 atoms in the conventional cell
Cell: a = 10.005 Å, b = 6.226 Å, c = 10.754 Å
Mg ×2 at 0.0000 0.5000 0.6651; neighbours 12 Mg at 3.07–3.25 Å
Mg ×2 at 0.0000 0.0000 0.6660; neighbours 12 Mg at 3.09–3.22 Å
Mg ×4 at 0.5000 0.2495 0.9073; neighbours 2 Co at 2.98–3.24 Å, 8 Mg at 2.99–3.12 Å, 2 Al at 3.01–3.21 Å
Mg ×4 at 0.0000 0.2483 0.9185; neighbours 12 Mg at 3.07–3.26 Å
Mg ×8 at 0.2709 0.2562 0.0874; neighbours 1 Co at 2.89 Å, 1 Al at 2.93 Å, 10 Mg at 3.00–3.26 Å
Mg ×4 at 0.2496 0.5000 0.8329; neighbours 11 Mg at 3.06–3.14 Å, 1 Al at 3.07 Å
Mg ×4 at 0.2583 0.0000 0.8301; neighbours 1 Co at 2.96 Å, 11 Mg at 2.99–3.20 Å
Al ×2 at 0.5000 0.5000 0.6684; neighbours 10 Mg at 2.93–3.21 Å, 2 Co at 3.11 Å
Co ×2 at 0.5000 0.0000 0.6711; neighbours 10 Mg at 2.89–3.24 Å, 2 Al at 3.11 Å
Volume 334.9 Å³ per formula unit, formation energy 21 kcal/mol

### Mg9Si5
Space group R32 (No. 155), 84 atoms in the conventional cell
Cell: a = 7.145 Å, c = 36.620 Å
Mg ×18 at 0.4127 0.3496 0.4443; neighbours 4 Si at 2.63–2.76 Å, 8 Mg at 2.98–3.36 Å
Mg ×9 at 0.0000 0.2535 0.5000; neighbours 4 Si at 2.71–2.78 Å, 8 Mg at 2.98–3.36 Å
Mg ×18 at 0.9419 0.2582 0.6124; neighbours 5 Si at 2.81–2.99 Å, 6 Mg at 3.15–3.28 Å
Mg ×9 at 0.0764 0.6667 0.6667; neighbours 4 Si at 2.70–2.74 Å, 8 Mg at 3.15–3.25 Å
Si ×6 at 0.3333 0.6667 0.3347; neighbours 9 Mg at 2.70–2.99 Å
Si ×6 at 0.0000 0.0000 0.5576; neighbours 9 Mg at 2.75–2.89 Å
Si ×6 at 0.3333 0.6667 0.5003; neighbours 1 Si at 2.48 Å, 6 Mg at 2.71–2.76 Å
Si ×6 at 0.3333 0.6667 0.4324; neighbours 1 Si at 2.48 Å, 6 Mg at 2.63–2.81 Å
Si ×6 at 0.3333 0.6667 0.6110; neighbours 9 Mg at 2.74–2.86 Å
Volume 269.9 Å³ per formula unit, formation energy -43 kcal/mol

### Mg6MnFe
Space group Amm2 (No. 38), 16 atoms in the conventional cell
Cell: a = 4.850 Å, b = 6.096 Å, c = 10.634 Å
Mg ×4 at 0.5000 0.2620 0.0873; neighbours 8 Mg at 2.90–3.19 Å, 2 Mn at 2.90–3.23 Å, 2 Fe at 2.98 Å
Mg ×2 at 0.5000 0.0000 0.3333; neighbours 10 Mg at 3.01–3.07 Å, 2 Mn at 3.05 Å
Mg ×4 at 0.0000 0.7420 0.4127; neighbours 2 Fe at 2.91–3.22 Å, 8 Mg at 2.95–3.15 Å, 2 Mn at 2.99 Å
Mg ×2 at 0.0000 0.0000 0.1659; neighbours 10 Mg at 3.01–3.07 Å, 2 Fe at 3.05 Å
Mn ×2 at 0.5000 0.5000 0.3238; neighbours 2 Fe at 2.88 Å, 10 Mg at 2.90–3.23 Å
Fe ×2 at 0.0000 0.5000 0.1770; neighbours 2 Mn at 2.88 Å, 10 Mg at 2.91–3.22 Å
Volume 157.2 Å³ per formula unit, formation energy 33 kcal/mol